# Relaxed crystal structures (computed, ±0.05 eV/atom)

### CoGe2
Space group Cmce (No. 64), 24 atoms in the conventional cell
Cell: a = 10.786 Å, b = 5.621 Å, c = 5.620 Å
Co ×8 at 0.8829 0.0000 0.5000
Ge ×8 at 0.0000 0.1564 0.1566
Ge ×8 at 0.2500 0.7496 0.2500
Volume 42.6 Å³ per formula unit, formation energy -0.138 eV/atom

### Co4Ge
Space group Amm2 (No. 38), 10 atoms in the conventional cell
Cell: a = 2.682 Å, b = 2.610 Å, c = 16.819 Å
Co ×2 at 0.0000 0.0000 0.3939
Co ×2 at 0.5000 0.5000 0.2990
Co ×2 at 0.0000 0.0000 0.2046
Co ×2 at 0.5000 0.5000 0.1127
Ge ×2 at 0.5000 0.5000 0.4898
Volume 58.8 Å³ per formula unit, formation energy 0.075 eV/atom